## Median bond lengths in relaxed crystals (computed)

V–S: neighbours 4; average length, median 2.18 Å; average length, middle 80% 2.15–2.31 Å; crystals 52; example Ba14V4U2S25O. Nb–S: neighbours 4; average length, median 2.29 Å; average length, middle 80% 2.26–2.38 Å; crystals 27; example Tl3MgNbS4. Ta–S: neighbours 4; average length, median 2.27 Å; average length, middle 80% 2.27–2.30 Å; crystals 19; example K3TaS4.

---

V–S: neighbours 6; average length, median 2.44 Å; average length, middle 80% 2.37–2.50 Å; crystals 177; example Ag2MgV3TeS6. Nb–S: neighbours 6; average length, median 2.47 Å; average length, middle 80% 2.46–2.51 Å; crystals 103; example LiNbS2. Ta–S: neighbours 6; average length, median 2.46 Å; average length, middle 80% 2.44–2.48 Å; crystals 77; example FeTa2S4.

---

- V(V)–S: neighbours 4, average length, median 2.15 Å, average length, middle 80% 2.14–2.18 Å, crystals 19, example Rb2AgVS4
- Nb(V)–S: neighbours 4, average length, median 2.28 Å, average length, middle 80% 2.26–2.31 Å, crystals 14, example Li7NbS6
- Ta(V)–S: neighbours 4, average length, median 2.27 Å, average length, middle 80% 2.27–2.29 Å, crystals 14, example Ag7TaS6

---

bond: V–N, Nb–N, Ta–N
neighbours: 4, 4, 4
average length, median (Å): 1.83, 1.96, 1.95
average length, middle 80% (Å): 1.81–1.95, 1.93–2.17, 1.93–2.07
crystals: 43, 29, 27
example: Ba4VN4, Nb4N3, Ba3Ta3N5